Crystal structures of Ba2MgSi2O7 (computed, machine-learned potential, ±1.9 kcal/mol)

A) C2/c, 176.2 Å³ per formula unit, energy above the lowest 0.9 kcal/mol; a = 8.387 Å, b = 10.678 Å, c = 8.423 Å, β = 110.9 °
   Ba (0.774, 0.044, 0.525): 8 O at 2.69–2.92 Å
   Mg (0.500, 0.241, 0.750): 4 O at 1.94 Å
   Si (0.386, 0.216, 0.363): 4 O at 1.60–1.67 Å
   O (0.500, 0.164, 0.250): 2 Si at 1.67 Å, 2 Ba at 2.92 Å
   O (0.198, 0.156, 0.266): 1 Si at 1.62 Å, 1 Mg at 1.95 Å, 2 Ba at 2.72–2.82 Å
   O (0.471, 0.147, 0.545): 1 Si at 1.62 Å, 1 Mg at 1.94 Å, 2 Ba at 2.80–2.82 Å
   O (0.390, 0.366, 0.367): 1 Si at 1.60 Å, 3 Ba at 2.69–2.86 Å
B) P-42_1m, 180.2 Å³ per formula unit, energy above the lowest 0.0 kcal/mol; a = 8.174 Å, c = 5.394 Å
   Ba (0.665, 0.165, 0.991): 8 O at 2.65–2.90 Å
   Mg (0.000, 0.000, 0.500): 4 O at 1.96 Å
   Si (0.863, 0.363, 0.546): 4 O at 1.60–1.67 Å
   O (0.694, 0.422, 0.679): 1 Si at 1.63 Å, 1 Mg at 1.96 Å, 2 Ba at 2.71–2.90 Å
   O (0.860, 0.360, 0.249): 1 Si at 1.60 Å, 3 Ba at 2.65–2.81 Å
   O (0.500, 0.000, 0.359): 2 Si at 1.67 Å, 2 Ba at 2.75 Å